Relaxed crystal structures (calculated, ±5 kJ/mol per atom)

### PrHIClO13
Space group P1 (No. 1), 68 atoms in the conventional cell
Cell: a = 7.003 Å, b = 10.911 Å, c = 13.202 Å, α = 67.55 °, β = 89.82 °, γ = 83.46 °
Pr: neighbours 8 to 10 O at 2.39–3.12 Å, 2 Cl at 3.70–3.79 Å
H: neighbours 1 O at 0.98 Å
I: neighbours 6 O at 1.82–1.98 Å, 1 I at 3.02 Å
Cl: neighbours 4 O at 1.40–1.47 Å, 2 Pr at 3.70–3.79 Å
O: neighbours 0 to 2 I at 1.82–1.98 Å, 0 to 2 Pr at 2.39–3.12 Å, 0 to 1 H at 0.98 Å, 0 to 1 O at 1.20 Å, 0 to 1 Cl at 1.40–1.47 Å
Volume 231.3 Å³ per formula unit, formation energy -1200 kJ/mol

### HoNiSi
Space group Pnma (No. 62), 12 atoms in the conventional cell
Cell: a = 6.800 Å, b = 4.149 Å, c = 7.077 Å
Ho ×4 at 0.4916 0.7500 0.2033; neighbours 6 Ni at 2.85–3.13 Å, 6 Si at 2.89–3.01 Å, 8 Ho at 3.46–4.69 Å
Si ×4 at 0.8055 0.7500 0.9104; neighbours 4 Ni at 2.40–2.60 Å, 6 Ho at 2.89–3.01 Å
Ni ×4 at 0.6873 0.7500 0.5808; neighbours 4 Si at 2.40–2.60 Å, 6 Ho at 2.85–3.13 Å
Volume 49.9 Å³ per formula unit, formation energy -248 kJ/mol

---

Relaxed crystal structure (±3 kJ/mol per atom)

Rb2LiBiF6
Space group Fm-3m (No. 225), 40 atoms in the conventional cell
Cell: a = 8.609 Å
Rb ×8 at 0.7500 0.7500 0.2500; neighbours 12 F at 3.05 Å
Li ×4 at 0.5000 0.0000 0.0000; neighbours 6 F at 2.07 Å
Bi ×4 at 0.0000 0.5000 0.5000; neighbours 6 F at 2.24 Å
F ×24 at 0.5000 0.5000 0.2599; neighbours 1 Li at 2.07 Å, 1 Bi at 2.24 Å, 4 Rb at 3.05 Å
Volume 159.5 Å³ per formula unit, formation energy -2668 kJ/mol
Same arrangement of atoms: Sr2PrNbO6, Cs2TlBiBr6, Sr2SmSbO6, TbEu2TaO6